Crystal structures (computed, from a machine-learned potential, ±1.2 kcal/mol per atom)

BaBAsF10
Space group Pnma (No. 62), 52 atoms in the conventional cell
Cell: a = 10.426 Å, b = 6.290 Å, c = 11.891 Å
Ba ×4 at 0.7623 0.2500 0.8892
B ×4 at 0.1402 0.2500 0.9281
As ×4 at 0.4811 0.7500 0.8011
F ×8 at 0.1897 0.0702 0.9805
F ×4 at 0.0071 0.2500 0.9357
F ×4 at 0.1755 0.2500 0.8151
F ×4 at 0.3866 0.7500 0.9202
F ×8 at 0.3842 0.9442 0.7434
F ×4 at 0.5760 0.7500 0.6854
F ×8 at 0.5752 0.5554 0.8626
Volume 194.9 Å³ per formula unit, formation energy -925 kcal/mol

---

Ba2H3B2AsF18
Space group P6_3/mmc (No. 194), 52 atoms in the conventional cell
Cell: a = 6.877 Å, c = 17.360 Å
Ba ×4 at 0.3333 0.6667 0.8768
B ×4 at 0.3333 0.6667 0.1102
As ×2 at 0.0000 0.0000 0.0000
H ×6 at 0.1135 0.2270 0.7500
F ×6 at 0.1967 0.3933 0.7500
F ×12 at 0.8873 0.4437 0.8636
F ×12 at 0.8822 0.1178 0.0574
F ×2 at 0.0000 0.0000 0.2500
F ×4 at 0.3333 0.6667 0.0293
Volume 355.5 Å³ per formula unit, formation energy -1761 kcal/mol